# Relaxed crystal structures (calculated, ±5 kJ/mol per atom)

K2MoHO2F4
Space group P2_1/c (No. 14), 40 atoms in the conventional cell
Cell: a = 6.136 Å, b = 6.124 Å, c = 18.079 Å, β = 92.43 °
K ×4 at 0.7499 0.2096 0.7502; neighbours 8 F at 2.64–3.39 Å, 2 O at 2.91–3.43 Å
K ×4 at 0.2862 0.2314 0.8911; neighbours 4 F at 2.55–2.72 Å, 2 O at 2.70 Å
Mo ×4 at 0.2244 0.2325 0.6302; neighbours 2 O at 1.70 Å, 4 F at 1.93–2.08 Å
H ×4 at 0.2398 0.7401 0.5045
O ×4 at 0.2957 0.2440 0.5405; neighbours 1 Mo at 1.70 Å, 1 K at 2.70 Å
O ×4 at 0.0014 0.0651 0.6266; neighbours 1 Mo at 1.71 Å, 3 K at 2.71–3.43 Å
F ×4 at 0.0616 0.5026 0.6299; neighbours 1 Mo at 1.93 Å, 2 K at 2.57–2.73 Å
F ×4 at 0.4759 0.4342 0.6629; neighbours 1 Mo at 2.04 Å, 3 K at 2.55–2.72 Å
F ×4 at 0.1877 0.2595 0.7435; neighbours 1 Mo at 2.08 Å, 4 K at 2.71–3.39 Å
F ×4 at 0.5676 0.5063 0.8395; neighbours 1 Mo at 1.95 Å, 3 K at 2.61–2.78 Å
Volume 169.7 Å³ per formula unit, formation energy -2127 kJ/mol

K5Mo3H2S4O2F11
Space group Cmc2_1 (No. 36), 108 atoms in the conventional cell
Cell: a = 14.827 Å, b = 8.619 Å, c = 14.726 Å
K ×4 at 0.5000 0.1078 0.6454; neighbours 7 F at 2.56–3.21 Å, 2 O at 2.99 Å, 1 S at 3.59 Å
K ×8 at 0.6643 0.8661 0.9488; neighbours 6 F at 2.56–2.75 Å, 1 O at 3.26 Å, 3 S at 3.45–3.57 Å
K ×8 at 0.2350 0.9050 0.6537; neighbours 6 F at 2.54–2.81 Å, 1 S at 4.00 Å
Mo ×4 at 0.5000 0.5559 0.9904; neighbours 3 F at 2.05–2.06 Å, 3 S at 2.30–2.31 Å, 2 Mo at 2.74 Å
Mo ×8 at 0.4078 0.2800 0.9862; neighbours 3 F at 2.05–2.15 Å, 3 S at 2.28–2.33 Å, 2 Mo at 2.73 Å
H ×8 at 0.3102 0.1552 0.8188; neighbours 1 F at 0.99 Å
S ×4 at 0.5000 0.3687 0.1031; neighbours 3 Mo at 2.31 Å
S ×4 at 0.5000 0.1497 0.8881; neighbours 2 Mo at 2.28 Å, 3 K at 3.57–3.59 Å
S ×8 at 0.8870 0.9883 0.8913; neighbours 2 Mo at 2.30 Å, 3 K at 3.45–4.00 Å
O ×8 at 0.4594 0.8384 0.7661; neighbours 1 O at 1.20 Å, 2 K at 2.99–3.26 Å
F ×4 at 0.5000 0.7761 0.9385; neighbours 1 Mo at 2.05 Å, 3 K at 2.56–3.21 Å
F ×8 at 0.4096 0.3285 0.5725; neighbours 1 Mo at 2.06 Å, 3 K at 2.54–2.71 Å
F ×8 at 0.7982 0.8404 0.0635; neighbours 1 Mo at 2.05 Å, 3 K at 2.61–2.67 Å
F ×8 at 0.3877 0.0813 0.0620; neighbours 1 Mo at 2.07 Å, 3 K at 2.61–2.64 Å
F ×8 at 0.3006 0.1721 0.9102; neighbours 1 Mo at 2.15 Å, 2 K at 2.68–2.75 Å
F ×8 at 0.3145 0.1396 0.7522; neighbours 1 H at 0.99 Å, 3 K at 2.75–3.18 Å
Volume 470.5 Å³ per formula unit, formation energy -5384 kJ/mol

KWH8N2O3F3
Space group Pc (No. 7), 36 atoms in the conventional cell
Cell: a = 6.225 Å, b = 6.317 Å, c = 11.002 Å, β = 124.35 °
K ×2 at 0.5077 0.2603 0.5003; neighbours 3 F at 2.55–2.63 Å, 3 O at 2.69–2.80 Å, 1 N at 3.61 Å
H ×2 at 0.7973 0.5491 0.7800; neighbours 1 N at 1.04 Å
H ×2 at 0.2486 0.9229 0.2301; neighbours 1 N at 1.03 Å
H ×2 at 0.8280 0.8032 0.8381; neighbours 1 N at 1.02 Å
H ×2 at 0.2120 0.6756 0.1592; neighbours 1 N at 1.04 Å
H ×2 at 0.7255 0.7503 0.6638; neighbours 1 N at 1.02 Å
H ×2 at 0.1015 0.7355 0.2664; neighbours 1 N at 1.04 Å
H ×2 at 0.5328 0.7082 0.7227; neighbours 1 N at 1.04 Å
H ×2 at 0.4210 0.7202 0.3399; neighbours 1 N at 1.02 Å
W ×2 at 0.0049 0.7802 0.4982; neighbours 3 O at 1.75–1.84 Å, 3 F at 1.97–2.16 Å
N ×2 at 0.7226 0.7026 0.7510; neighbours 4 H at 1.02–1.04 Å, 1 K at 3.61 Å
N ×2 at 0.2460 0.7632 0.2480; neighbours 4 H at 1.02–1.04 Å
O ×2 at 0.8689 0.7127 0.3055; neighbours 1 W at 1.84 Å, 1 K at 2.80 Å
O ×2 at 0.2326 0.7691 0.6975; neighbours 1 W at 1.82 Å, 1 K at 2.76 Å
O ×2 at 0.8385 0.0137 0.4800; neighbours 1 W at 1.75 Å, 1 K at 2.69 Å
F ×2 at 0.2886 0.9168 0.4976; neighbours 1 W at 1.97 Å, 1 K at 2.55 Å
F ×2 at 0.7409 0.6046 0.4974; neighbours 1 W at 1.98 Å, 1 K at 2.63 Å
F ×2 at 0.1826 0.4749 0.5241; neighbours 1 W at 2.16 Å, 1 K at 2.57 Å
Volume 178.6 Å³ per formula unit, formation energy -2434 kJ/mol